## Crystal structures (computed, from a machine-learned potential, ±6 kJ/mol per atom)

GdPaRu2
Space group Fm-3m (No. 225), 16 atoms in the conventional cell
Cell: a = 6.821 Å
Gd ×4 at 0.0000 0.5000 0.0000
Pa ×4 at 0.5000 0.5000 0.0000
Ru ×8 at 0.7500 0.2500 0.2500
Volume 79.3 Å³ per formula unit, formation energy -134 kJ/mol

MgHo2Bi4O12
Space group P1 (No. 1), 19 atoms in the conventional cell
Cell: a = 5.539 Å, b = 6.065 Å, c = 8.917 Å, α = 92.71 °, β = 96.94 °, γ = 97.61 °
Ho ×1 at 0.9796 0.1032 0.7729
Ho ×1 at 0.4246 0.3203 0.2114
Mg ×1 at 0.6428 0.7913 0.3073
Bi ×1 at 0.9362 0.5453 0.9923
Bi ×1 at 0.9953 0.5644 0.5265
Bi ×1 at 0.4646 0.0458 0.5376
Bi ×1 at 0.5124 0.9312 0.9781
O ×1 at 0.7723 0.5119 0.3186
O ×1 at 0.7576 0.7882 0.8638
O ×1 at 0.8022 0.8794 0.5397
O ×1 at 0.7152 0.2285 0.9257
O ×1 at 0.7371 0.2942 0.6142
O ×1 at 0.6519 0.0568 0.1986
O ×1 at 0.3193 0.9577 0.7283
O ×1 at 0.3183 0.7803 0.3950
O ×1 at 0.4439 0.6384 0.0919
O ×1 at 0.2102 0.0738 0.0113
O ×1 at 0.2654 0.2612 0.4224
O ×1 at 0.1104 0.4676 0.8144
Volume 294.1 Å³ per formula unit, formation energy -3235 kJ/mol

Rb2LiNdF6
Space group Fm-3m (No. 225), 40 atoms in the conventional cell
Cell: a = 8.627 Å
Rb ×8 at 0.2500 0.2500 0.2500
Li ×4 at 0.0000 0.0000 0.0000
Nd ×4 at 0.0000 0.5000 0.0000
F ×24 at 0.2600 0.5000 0.0000
Volume 160.5 Å³ per formula unit, formation energy -3396 kJ/mol

K2Mo2P2O11
Space group Pbcn (No. 60), 68 atoms in the conventional cell
Cell: a = 9.269 Å, b = 8.815 Å, c = 10.908 Å
K ×8 at 0.2056 0.5096 0.0865
Mo ×8 at 0.5782 0.7321 0.6540
P ×8 at 0.5700 0.6764 0.1277
O ×8 at 0.6281 0.2967 0.3247
O ×8 at 0.8914 0.0128 0.1477
O ×4 at 0.0000 0.7557 0.7500
O ×8 at 0.7003 0.7744 0.1009
O ×8 at 0.9498 0.1980 0.4657
O ×8 at 0.5801 0.9227 0.6372
Volume 222.8 Å³ per formula unit, formation energy -3899 kJ/mol

---

## Crystal structures (±1.2 kcal/mol per atom)

### TbP3O9
Space group C2/c (No. 15), 208 atoms in the conventional cell
Cell: a = 22.730 Å, b = 13.426 Å, c = 9.992 Å, β = 96.35 °
Tb ×8 at 0.8846 0.8625 0.7286; neighbours 6 O at 2.23–2.31 Å
Tb ×8 at 0.1350 0.6197 0.2319; neighbours 6 O at 2.24–2.31 Å
P ×8 at 0.3083 0.4653 0.4363; neighbours 4 O at 1.48–1.60 Å
P ×8 at 0.2170 0.4265 0.0677; neighbours 4 O at 1.48–1.59 Å
P ×8 at 0.2445 0.2941 0.2962; neighbours 4 O at 1.48–1.59 Å
P ×4 at 0.0000 0.5278 0.7500; neighbours 4 O at 1.48–1.58 Å
P ×8 at 0.9624 0.6789 0.5497; neighbours 4 O at 1.48–1.59 Å
P ×8 at 0.0528 0.7881 0.4240; neighbours 4 O at 1.48–1.59 Å
P ×4 at 0.0000 0.9512 0.2500; neighbours 4 O at 1.48–1.58 Å
O ×8 at 0.3200 0.4643 0.8279; neighbours 1 P at 1.48 Å, 1 Tb at 2.31 Å
O ×8 at 0.3586 0.4099 0.5093; neighbours 1 P at 1.48 Å, 1 Tb at 2.30 Å
O ×8 at 0.1867 0.3964 0.9351; neighbours 1 P at 1.48 Å, 1 Tb at 2.24 Å
O ×8 at 0.1837 0.4872 0.1576; neighbours 1 P at 1.48 Å, 1 Tb at 2.26 Å
O ×8 at 0.7956 0.7258 0.3235; neighbours 1 P at 1.48 Å, 1 Tb at 2.24 Å
O ×8 at 0.1849 0.2562 0.3170; neighbours 1 P at 1.48 Å, 1 Tb at 2.25 Å
O ×8 at 0.0564 0.4723 0.7748; neighbours 1 P at 1.48 Å, 1 Tb at 2.25 Å
O ×8 at 0.9098 0.6272 0.4812; neighbours 1 P at 1.48 Å, 1 Tb at 2.26 Å
O ×8 at 0.9522 0.7648 0.6379; neighbours 1 P at 1.48 Å, 1 Tb at 2.28 Å
O ×8 at 0.0874 0.7548 0.3148; neighbours 1 P at 1.48 Å, 1 Tb at 2.31 Å
O ×8 at 0.0843 0.8092 0.5590; neighbours 1 P at 1.48 Å, 1 Tb at 2.28 Å
O ×8 at 0.5545 0.5079 0.2324; neighbours 1 P at 1.48 Å, 1 Tb at 2.23 Å
O ×8 at 0.2778 0.5205 0.5501; neighbours 2 P at 1.58 Å
O ×8 at 0.2428 0.3298 0.1442; neighbours 2 P at 1.59 Å
O ×8 at 0.2556 0.3922 0.3826; neighbours 2 P at 1.58–1.60 Å
O ×8 at 0.0065 0.6013 0.6284; neighbours 2 P at 1.58 Å
O ×8 at 0.0026 0.7073 0.4356; neighbours 2 P at 1.58 Å
O ×8 at 0.0124 0.8811 0.3773; neighbours 2 P at 1.58 Å
Volume 189.4 Å³ per formula unit, formation energy -848 kcal/mol

---

### K2H2C2N2S2O
Space group Pnma (No. 62), 44 atoms in the conventional cell
Cell: a = 10.304 Å, b = 7.749 Å, c = 9.764 Å
K ×8 at 0.1657 0.9985 0.2688; neighbours 1 O at 2.72 Å, 2 N at 2.88 Å, 4 S at 3.19–3.31 Å
H ×4 at 0.5037 0.7500 0.9874; neighbours 1 O at 0.96 Å
H ×4 at 0.5536 0.7500 0.8371; neighbours 1 O at 0.97 Å
C ×4 at 0.9361 0.7500 0.1161; neighbours 1 N at 1.35 Å, 2 S at 1.72 Å
C ×4 at 0.0943 0.7500 0.9492; neighbours 2 N at 1.17–1.31 Å
S ×4 at 0.8095 0.7500 0.0007; neighbours 1 C at 1.72 Å, 4 K at 3.29–3.31 Å
S ×4 at 0.9068 0.7500 0.2896; neighbours 1 C at 1.72 Å, 4 K at 3.19–3.30 Å
N ×4 at 0.0620 0.7500 0.0785; neighbours 2 C at 1.31–1.35 Å, 2 K at 2.88 Å
N ×4 at 0.1383 0.7500 0.8383; neighbours 1 C at 1.17 Å, 2 K at 2.89 Å
O ×4 at 0.4759 0.7500 0.8931; neighbours 2 H at 0.96 Å, 2 K at 2.72 Å
Volume 194.9 Å³ per formula unit, formation energy -154 kcal/mol

---

### LiFeP3O9
Space group R3 (No. 146), 42 atoms in the conventional cell
Cell: a = 10.143 Å, c = 6.888 Å
Li ×3 at 0.0000 0.0000 0.6419; neighbours 3 O at 1.96 Å
Fe ×3 at 0.0000 0.0000 0.0140; neighbours 6 O at 2.06–2.16 Å
P ×9 at 0.5687 0.5632 0.5187; neighbours 4 O at 1.48–1.60 Å
O ×9 at 0.7194 0.6788 0.4013; neighbours 2 P at 1.59–1.60 Å
O ×9 at 0.8193 0.8855 0.8042; neighbours 1 P at 1.49 Å, 1 Li at 1.96 Å, 1 Fe at 2.16 Å
O ×9 at 0.9278 0.7992 0.1619; neighbours 1 P at 1.48 Å, 1 Fe at 2.06 Å
Volume 204.6 Å³ per formula unit, formation energy -758 kcal/mol

---

### Tl2Ge2Se5
Space group C2/c (No. 15), 72 atoms in the conventional cell
Cell: a = 15.508 Å, b = 15.425 Å, c = 8.931 Å, β = 107.14 °
Tl ×8 at 0.6736 0.1293 0.9053; neighbours 7 Se at 3.07–3.72 Å
Tl ×8 at 0.1403 0.9396 0.5931; neighbours 7 Se at 3.08–3.72 Å
Ge ×8 at 0.6076 0.1265 0.4138; neighbours 4 Se at 2.31–2.38 Å
Ge ×8 at 0.4317 0.7015 0.8897; neighbours 4 Se at 2.28–2.39 Å
Se ×8 at 0.6851 0.2137 0.2743; neighbours 2 Ge at 2.36–2.38 Å, 2 Tl at 3.50–3.53 Å
Se ×8 at 0.4548 0.7833 0.4318; neighbours 2 Ge at 2.36 Å, 3 Tl at 3.36–3.72 Å
Se ×8 at 0.7169 0.0440 0.5857; neighbours 1 Ge at 2.31 Å, 4 Tl at 3.09–3.46 Å
Se ×8 at 0.1215 0.8791 0.9422; neighbours 1 Ge at 2.28 Å, 3 Tl at 3.07–3.35 Å
Se ×4 at 0.5000 0.3960 0.2500; neighbours 2 Ge at 2.39 Å, 2 Tl at 3.26 Å
Se ×4 at 0.5000 0.0319 0.2500; neighbours 2 Ge at 2.37 Å, 2 Tl at 3.63 Å
Volume 255.2 Å³ per formula unit, formation energy -78 kcal/mol